# Crystal structures (calculated, machine-learned potential, ±0.05 eV/atom)

### Mn2SnV3P6O24
Space group P1 (No. 1), 36 atoms in the conventional cell
Cell: a = 8.529 Å, b = 8.529 Å, c = 8.538 Å, α = 60.07 °, β = 60.26 °, γ = 60.02 °
Mn ×1 at 0.9879 0.0045 0.0041; neighbours 6 O at 2.16–2.25 Å
Mn ×1 at 0.5015 0.4999 0.4982; neighbours 6 O at 2.21–2.26 Å
V ×1 at 0.9346 0.3549 0.3560; neighbours 6 O at 1.86–1.98 Å
V ×1 at 0.5709 0.1417 0.1431; neighbours 6 O at 1.91–2.04 Å
V ×1 at 0.0733 0.6438 0.6421; neighbours 6 O at 1.91–2.04 Å
Sn ×1 at 0.4310 0.8559 0.8569; neighbours 6 O at 1.98–2.07 Å
P ×1 at 0.7547 0.7460 0.4550; neighbours 4 O at 1.50–1.54 Å
P ×1 at 0.7551 0.0452 0.7452; neighbours 4 O at 1.50–1.55 Å
P ×1 at 0.7533 0.4545 0.0460; neighbours 4 O at 1.49–1.55 Å
P ×1 at 0.2498 0.5388 0.9597; neighbours 4 O at 1.50–1.56 Å
P ×1 at 0.2515 0.9589 0.2505; neighbours 4 O at 1.50–1.56 Å
P ×1 at 0.2497 0.2513 0.5403; neighbours 4 O at 1.49–1.56 Å
O ×1 at 0.9302 0.8854 0.6847; neighbours 1 P at 1.50 Å, 1 V at 1.91 Å
O ×1 at 0.9256 0.4992 0.8847; neighbours 1 P at 1.49 Å, 1 V at 1.95 Å
O ×1 at 0.9313 0.6893 0.4959; neighbours 1 P at 1.50 Å, 1 V at 1.93 Å
O ×1 at 0.7623 0.9123 0.2637; neighbours 1 P at 1.54 Å, 1 V at 2.00 Å, 1 Mn at 2.18 Å
O ×1 at 0.5686 0.7987 0.6150; neighbours 1 P at 1.53 Å, 1 Sn at 1.98 Å
O ×1 at 0.7438 0.5826 0.4334; neighbours 1 P at 1.54 Å, 1 V at 1.98 Å, 1 Mn at 2.24 Å
O ×1 at 0.7669 0.0596 0.9104; neighbours 1 P at 1.53 Å, 1 V at 2.04 Å, 1 Mn at 2.16 Å
O ×1 at 0.7435 0.2408 0.5818; neighbours 1 P at 1.55 Å, 1 V at 1.98 Å, 1 Mn at 2.23 Å
O ×1 at 0.4311 0.3867 0.9976; neighbours 1 P at 1.50 Å, 1 V at 1.93 Å
O ×1 at 0.7445 0.4325 0.2412; neighbours 1 P at 1.55 Å, 1 V at 1.97 Å, 1 Mn at 2.24 Å
O ×1 at 0.2279 0.7371 0.9472; neighbours 1 P at 1.56 Å, 1 Sn at 2.07 Å, 1 Mn at 2.25 Å
O ×1 at 0.4320 0.0003 0.1790; neighbours 1 P at 1.50 Å, 1 V at 1.91 Å
O ×1 at 0.5678 0.0191 0.7989; neighbours 1 P at 1.53 Å, 1 Sn at 1.98 Å
O ×1 at 0.7617 0.2623 0.0637; neighbours 1 P at 1.54 Å, 1 V at 2.01 Å, 1 Mn at 2.17 Å
O ×1 at 0.2636 0.5591 0.7646; neighbours 1 P at 1.54 Å, 1 V at 2.00 Å, 1 Mn at 2.26 Å
O ×1 at 0.5639 0.6135 0.0231; neighbours 1 P at 1.53 Å, 1 Sn at 1.98 Å
O ×1 at 0.2696 0.7639 0.4102; neighbours 1 P at 1.53 Å, 1 V at 2.04 Å, 1 Mn at 2.21 Å
O ×1 at 0.2275 0.9481 0.0870; neighbours 1 P at 1.56 Å, 1 Sn at 2.07 Å, 1 Mn at 2.24 Å
O ×1 at 0.2645 0.4124 0.5597; neighbours 1 P at 1.53 Å, 1 V at 2.02 Å, 1 Mn at 2.23 Å
O ×1 at 0.4275 0.1830 0.3890; neighbours 1 P at 1.49 Å, 1 V at 1.95 Å
O ×1 at 0.2273 0.0874 0.7381; neighbours 1 P at 1.56 Å, 1 Sn at 2.07 Å, 1 Mn at 2.25 Å
O ×1 at 0.0663 0.3148 0.5006; neighbours 1 P at 1.53 Å, 1 V at 1.86 Å
O ×1 at 0.0690 0.4982 0.1192; neighbours 1 P at 1.53 Å, 1 V at 1.88 Å
O ×1 at 0.0703 0.1183 0.3141; neighbours 1 P at 1.53 Å, 1 V at 1.88 Å
Volume 440.3 Å³ per formula unit, formation energy -2.494 eV/atom

---

### SrCo2N2
Space group P-3m1 (No. 164), 5 atoms in the conventional cell
Cell: a = 3.376 Å, c = 6.101 Å
Sr ×1 at 0.0000 0.0000 0.5000; neighbours 6 N at 2.66 Å
Co ×2 at 0.6667 0.3333 0.1195; neighbours 4 N at 1.97–2.01 Å, 3 Co at 2.43 Å
N ×2 at 0.6667 0.3333 0.7968; neighbours 4 Co at 1.97–2.01 Å, 3 Sr at 2.66 Å
Volume 60.2 Å³ per formula unit, formation energy -0.121 eV/atom
Same arrangement of atoms: SrMn2N2

---

### NaCa4H16Si8O28F
Space group P4/mnc (No. 128), 116 atoms in the conventional cell
Cell: a = 8.798 Å, c = 15.742 Å
Na ×2 at 0.0000 0.0000 0.0000; neighbours 8 O at 2.73 Å
Ca ×8 at 0.1197 0.7540 0.5000; neighbours 6 O at 2.38–2.49 Å, 1 F at 2.41 Å
Si ×16 at 0.2333 0.9208 0.6894; neighbours 4 O at 1.59–1.63 Å
H ×16 at 0.4518 0.8153 0.5880; neighbours 1 O at 0.98 Å
H ×16 at 0.2479 0.5748 0.6475; neighbours 1 O at 0.97 Å
O ×8 at 0.3738 0.8738 0.7500; neighbours 2 Si at 1.61 Å
O ×16 at 0.0922 0.8119 0.7178; neighbours 2 Si at 1.62 Å
O ×16 at 0.2727 0.9055 0.5914; neighbours 1 Si at 1.59 Å, 2 Ca at 2.38 Å
O ×16 at 0.2375 0.5503 0.5879; neighbours 2 H at 0.97–0.98 Å, 1 Ca at 2.49 Å, 1 Na at 2.73 Å
F ×2 at 0.0000 0.0000 0.5000; neighbours 4 Ca at 2.41 Å
Volume 609.3 Å³ per formula unit, formation energy -2.410 eV/atom

---

### Ir3F
Space group Fm-3m (No. 225), 16 atoms in the conventional cell
Cell: a = 5.973 Å
Ir ×8 at 0.7500 0.2500 0.7500; neighbours 10 Ir at 2.59–2.99 Å
Ir ×4 at 0.0000 0.0000 0.5000; neighbours 8 Ir at 2.59 Å
F ×4 at 0.5000 0.0000 0.5000
Volume 53.3 Å³ per formula unit, formation energy 0.462 eV/atom
Same arrangement of atoms: Ru3F